## Relaxed crystal structures (calculated, machine-learned potential, ±0.05 eV per atom)

AlFe3H
Space group Pm-3m (No. 221), 5 atoms in the conventional cell
Cell: a = 3.689 Å
Al ×1 at 0.0000 0.0000 0.0000
Fe ×3 at 0.0000 0.5000 0.5000
H ×1 at 0.5000 0.5000 0.5000
Volume 50.2 Å³ per formula unit, formation energy -0.54 eV per formula unit

Ba2Mo2F11
Space group P3_2 (No. 145), 45 atoms in the conventional cell
Cell: a = 7.163 Å, c = 15.789 Å
Ba ×3 at 0.4497 0.1491 0.6684
Ba ×3 at 0.0898 0.4082 0.8116
Mo ×3 at 0.5189 0.9258 0.8951
Mo ×3 at 0.8287 0.7655 0.7397
F ×3 at 0.6705 0.1955 0.0619
F ×3 at 0.4250 0.6103 0.9086
F ×3 at 0.1454 0.4650 0.4625
F ×3 at 0.5866 0.3344 0.2177
F ×3 at 0.0374 0.4839 0.0792
F ×3 at 0.2313 0.2724 0.1282
F ×3 at 0.3011 0.8918 0.9807
F ×3 at 0.0894 0.2481 0.9637
F ×3 at 0.7250 0.9402 0.9906
F ×3 at 0.9397 0.0320 0.4198
F ×3 at 0.8866 0.7114 0.8584
Volume 233.9 Å³ per formula unit, formation energy -47.19 eV per formula unit

La2H3P3O9
Space group Pnma (No. 62), 68 atoms in the conventional cell
Cell: a = 8.251 Å, b = 14.496 Å, c = 7.037 Å
La ×8 at 0.8013 0.4277 0.8482
P ×8 at 0.5499 0.6029 0.8350
P ×4 at 0.5352 0.2500 0.6113
H ×8 at 0.6078 0.6861 0.7662
H ×4 at 0.6253 0.2500 0.4428
O ×8 at 0.5730 0.3398 0.7136
O ×8 at 0.8742 0.8873 0.6130
O ×8 at 0.6634 0.5723 0.9949
O ×8 at 0.5677 0.5314 0.6725
O ×4 at 0.3544 0.2500 0.5666
Volume 210.4 Å³ per formula unit, formation energy -43.72 eV per formula unit

MgSb2P2O10
Space group P1 (No. 1), 30 atoms in the conventional cell
Cell: a = 7.362 Å, b = 7.846 Å, c = 8.528 Å, α = 69.53 °, β = 64.79 °, γ = 62.36 °
Mg ×1 at 0.2326 0.5021 0.5000
Mg ×1 at 0.7247 0.9992 0.0047
Sb ×1 at 0.6575 0.7226 0.6920
Sb ×1 at 0.0726 0.2802 0.3056
Sb ×1 at 0.0288 0.2765 0.8939
Sb ×1 at 0.2035 0.7256 0.1026
P ×1 at 0.5392 0.0796 0.3634
P ×1 at 0.6658 0.5742 0.1745
P ×1 at 0.9844 0.9220 0.6365
P ×1 at 0.4172 0.4203 0.8276
O ×1 at 0.7553 0.9196 0.6836
O ×1 at 0.1253 0.1920 0.1058
O ×1 at 0.5880 0.2298 0.8652
O ×1 at 0.4262 0.5938 0.2380
O ×1 at 0.0069 0.9031 0.8113
O ×1 at 0.9628 0.1383 0.5339
O ×1 at 0.0954 0.4993 0.3276
O ×1 at 0.4282 0.8110 0.8925
O ×1 at 0.9221 0.5076 0.6718
O ×1 at 0.5099 0.5681 0.6838
O ×1 at 0.3663 0.0916 0.2945
O ×1 at 0.7611 0.4241 0.3189
O ×1 at 0.7289 0.0902 0.1975
O ×1 at 0.2764 0.5022 0.0004
O ×1 at 0.6081 0.8634 0.4715
O ×1 at 0.7723 0.4928 0.0018
O ×1 at 0.4397 0.2252 0.4801
O ×1 at 0.6918 0.7616 0.1368
O ×1 at 0.2562 0.4068 0.7635
O ×1 at 0.1511 0.7774 0.5205
Volume 193.8 Å³ per formula unit, formation energy -32.62 eV per formula unit

Li2Mn2Si4O11
Space group P-1 (No. 2), 38 atoms in the conventional cell
Cell: a = 6.891 Å, b = 7.094 Å, c = 9.487 Å, α = 96.69 °, β = 103.08 °, γ = 90.83 °
Li ×2 at 0.5494 0.8272 0.4622
Li ×2 at 0.6573 0.4566 0.4835
Mn ×2 at 0.7134 0.5406 0.2470
Mn ×2 at 0.6761 0.0585 0.2417
Si ×2 at 0.3553 0.2495 0.0306
Si ×2 at 0.2287 0.9819 0.2236
Si ×2 at 0.2208 0.5557 0.2227
Si ×2 at 0.9676 0.7154 0.6118
O ×2 at 0.6677 0.7812 0.1434
O ×2 at 0.2282 0.4319 0.0704
O ×2 at 0.5812 0.2843 0.1245
O ×2 at 0.2579 0.0591 0.0749
O ×2 at 0.1513 0.7630 0.1862
O ×2 at 0.0426 0.4635 0.2887
O ×2 at 0.7913 0.6914 0.4698
O ×2 at 0.4272 0.5606 0.3436
O ×2 at 0.8069 0.2784 0.4048
O ×2 at 0.0466 0.0903 0.2795
O ×2 at 0.4345 0.0180 0.3451
Volume 224.1 Å³ per formula unit, formation energy -53.62 eV per formula unit

K2ErF5
Space group Pnma (No. 62), 32 atoms in the conventional cell
Cell: a = 10.672 Å, b = 7.203 Å, c = 6.518 Å
K ×8 at 0.1709 0.4967 0.0355
Er ×4 at 0.4972 0.7500 0.0647
F ×4 at 0.1681 0.2500 0.3709
F ×4 at 0.1930 0.7500 0.3390
F ×8 at 0.4244 0.4652 0.1483
F ×4 at 0.0124 0.2500 0.8970
Volume 125.3 Å³ per formula unit, formation energy -30.02 eV per formula unit

Li2Fe5Si5O16
Space group P2_1 (No. 4), 56 atoms in the conventional cell
Cell: a = 6.856 Å, b = 9.784 Å, c = 9.989 Å, β = 90.85 °
Li ×2 at 0.2370 0.3205 0.4681
Li ×2 at 0.2326 0.3194 0.9790
Fe ×2 at 0.2420 0.1309 0.2303
Fe ×2 at 0.2716 0.1539 0.7119
Fe ×2 at 0.7423 0.3758 0.4903
Fe ×2 at 0.7401 0.3853 0.9741
Fe ×2 at 0.7742 0.1773 0.7280
Si ×2 at 0.9694 0.9148 0.2853
Si ×2 at 0.0063 0.4002 0.2182
Si ×2 at 0.7331 0.1743 0.2240
Si ×2 at 0.4700 0.5817 0.5305
Si ×2 at 0.4891 0.5890 0.0243
O ×2 at 0.1936 0.9001 0.2284
O ×2 at 0.2057 0.8278 0.7252
O ×2 at 0.1837 0.3167 0.2836
O ×2 at 0.1837 0.3224 0.7925
O ×2 at 0.9882 0.8845 0.4424
O ×2 at 0.9921 0.5579 0.2653
O ×2 at 0.0065 0.8788 0.9406
O ×2 at 0.9216 0.0786 0.2529
O ×2 at 0.6882 0.6242 0.4844
O ×2 at 0.7003 0.6261 0.9639
O ×2 at 0.7020 0.1706 0.5356
O ×2 at 0.6810 0.1758 0.0643
O ×2 at 0.5365 0.9195 0.4864
O ×2 at 0.4712 0.6434 0.1773
O ×2 at 0.5362 0.9275 0.9931
O ×2 at 0.4582 0.6225 0.6960
Volume 335.0 Å³ per formula unit, formation energy -67.66 eV per formula unit

ScZn12
Space group I4/mmm (No. 139), 26 atoms in the conventional cell
Cell: a = 8.754 Å, c = 5.129 Å
Sc ×2 at 0.0000 0.0000 0.0000
Zn ×8 at 0.7500 0.2500 0.2500
Zn ×8 at 0.8515 0.5000 0.5000
Zn ×8 at 0.2870 0.5000 0.0000
Volume 196.5 Å³ per formula unit, formation energy -1.66 eV per formula unit